# Reactions of solids, 0 K (calculated)

ZrS2 + EuS ⟶ EuZrS3   -3 ± 3 kcal/mol
Sc2Se3 + MnSe ⟶ Sc2MnSe4   -3 ± 5 kcal/mol

* * *

ZrS2 + HfO2 = ZrO2 + HfS2   12 ± 13 kJ/mol
3 SrBr2 + Al2O3 = 3 SrO + 2 AlBr3   1041 ± 20 kJ/mol
3 Li2O + 2 LaF3 = 6 LiF + La2O3   -259 ± 30 kJ/mol
Na2Te + CdCl2 = 2 NaCl + CdTe   -212 ± 17 kJ/mol
2 CsF + CdO = Cs2O + CdF2   323 ± 10 kJ/mol
3 CaCl2 + 2 LuN = Ca3N2 + 2 LuCl3   863 ± 40 kJ/mol
La2Se3 + Nd2Te3 = La2Te3 + Nd2Se3   -4 ± 30 kJ/mol
Zn3N2 + 2 NdI3 = 3 ZnI2 + 2 NdN   -50 ± 40 kJ/mol

* * *

# Relaxed crystal structures (±5 kJ/mol per atom)

ZrSO
Space group P2_13 (No. 198), 12 atoms in the conventional cell
Cell: a = 5.681 Å
Zr ×4 at 0.9298 0.5702 0.4298; neighbours 3 O at 2.08 Å, 4 S at 2.59–2.71 Å
S ×4 at 0.1669 0.6669 0.8331; neighbours 4 Zr at 2.59–2.71 Å
O ×4 at 0.1556 0.8444 0.3444; neighbours 3 Zr at 2.08 Å
Volume 45.8 Å³ per formula unit, formation energy -814 kJ/mol

Zr9V4S
Space group P6_3/mmc (No. 194), 28 atoms in the conventional cell
Cell: a = 8.591 Å, c = 8.575 Å
Zr ×12 at 0.3934 0.1967 0.4493; neighbours 1 S at 2.66 Å, 4 V at 2.91–3.06 Å, 2 Zr at 3.05 Å
Zr ×6 at 0.9180 0.4590 0.7500; neighbours 2 V at 2.94 Å, 1 S at 3.09 Å
V ×2 at 0.0000 0.0000 0.0000; neighbours 6 V at 2.66 Å, 6 Zr at 2.96 Å
V ×6 at 0.7888 0.8944 0.2500; neighbours 4 V at 2.66–2.72 Å, 8 Zr at 2.91–3.06 Å
S ×2 at 0.3333 0.6667 0.7500; neighbours 9 Zr at 2.66–3.09 Å
Volume 274.1 Å³ per formula unit, formation energy -337 kJ/mol

CoTeO4
Space group P2_1/c (No. 14), 12 atoms in the conventional cell
Cell: a = 5.550 Å, b = 4.643 Å, c = 5.526 Å, β = 112.27 °
Co ×2 at 0.0000 0.5000 0.5000; neighbours 6 O at 2.06–2.11 Å
Te ×2 at 0.5000 0.0000 0.5000; neighbours 6 O at 1.86–1.96 Å
O ×4 at 0.8230 0.6799 0.1342; neighbours 1 Te at 1.86 Å, 2 Co at 2.06 Å
O ×4 at 0.6449 0.2236 0.8230; neighbours 2 Te at 1.95 Å, 1 Co at 2.11 Å
Volume 65.9 Å³ per formula unit, formation energy -713 kJ/mol

ErRhBi
Space group P-62m (No. 189), 9 atoms in the conventional cell
Cell: a = 7.535 Å, c = 3.881 Å
Er ×3 at 0.6037 0.0000 0.0000; neighbours 5 Rh at 2.99–3.02 Å, 6 Bi at 3.18–3.28 Å, 6 Er at 3.88–4.00 Å
Bi ×3 at 0.2690 0.0000 0.5000; neighbours 4 Rh at 2.79–2.81 Å, 6 Er at 3.18–3.28 Å, 2 Bi at 3.51 Å
Rh ×2 at 0.3333 0.6667 0.5000; neighbours 3 Bi at 2.79 Å, 6 Er at 3.02 Å
Rh ×1 at 0.0000 0.0000 0.0000; neighbours 6 Bi at 2.81 Å, 3 Er at 2.99 Å
Volume 63.6 Å³ per formula unit, formation energy -247 kJ/mol

LiMg14Ga
Space group P-6m2 (No. 187), 16 atoms in the conventional cell
Cell: a = 6.297 Å, c = 10.199 Å
Li ×1 at 0.6667 0.3333 0.0000; neighbours 12 Mg at 3.15 Å
Mg ×3 at 0.6683 0.8341 0.0000; neighbours 10 Mg at 3.12–3.16 Å, 2 Li at 3.15 Å
Mg ×3 at 0.6633 0.8317 0.5000; neighbours 10 Mg at 3.11–3.18 Å, 2 Ga at 3.15 Å
Mg ×6 at 0.8314 0.1686 0.2535; neighbours 1 Ga at 3.09 Å, 10 Mg at 3.11–3.18 Å, 1 Li at 3.15 Å
Mg ×2 at 0.3333 0.6667 0.2482; neighbours 12 Mg at 3.12–3.15 Å
Ga ×1 at 0.6667 0.3333 0.5000; neighbours 12 Mg at 3.09–3.15 Å
Volume 350.2 Å³ per formula unit, formation energy -32 kJ/mol

Na2Nb4Se4O19
Space group P-1 (No. 2), 29 atoms in the conventional cell
Cell: a = 3.942 Å, b = 10.118 Å, c = 10.849 Å, α = 106.03 °, β = 90.05 °, γ = 97.85 °
Na ×2 at 0.7738 0.9375 0.8626; neighbours 7 O at 2.35–2.98 Å
Nb ×2 at 0.3308 0.1855 0.7036; neighbours 6 O at 1.79–2.16 Å
Nb ×2 at 0.5755 0.5548 0.6822; neighbours 6 O at 1.79–2.17 Å
Se ×2 at 0.3470 0.8240 0.5838; neighbours 3 O at 1.69–1.71 Å
Se ×2 at 0.2881 0.7170 0.9874; neighbours 3 O at 1.65–1.74 Å
O ×2 at 0.6501 0.8800 0.4902; neighbours 1 Se at 1.71 Å, 1 Nb at 2.03 Å
O ×2 at 0.3090 0.9734 0.6972; neighbours 1 Se at 1.69 Å, 1 Nb at 2.12 Å, 2 Na at 2.69–2.82 Å
O ×2 at 0.6056 0.7619 0.6724; neighbours 1 Se at 1.69 Å, 1 Nb at 2.11 Å, 1 Na at 2.35 Å
O ×2 at 0.5646 0.6473 0.8749; neighbours 1 Se at 1.71 Å, 1 Nb at 2.04 Å, 1 Na at 2.98 Å
O ×2 at 0.6055 0.7781 0.1094; neighbours 1 Se at 1.74 Å, 1 Nb at 1.97 Å
O ×2 at 0.2411 0.8644 0.9567; neighbours 1 Se at 1.65 Å, 3 Na at 2.39–2.45 Å
O ×2 at 0.8742 0.1742 0.7048; neighbours 2 Nb at 1.79–2.16 Å
O ×2 at 0.4570 0.3707 0.7001; neighbours 2 Nb at 1.88–1.92 Å
O ×1 at 0.5000 0.5000 0.5000; neighbours 2 Nb at 1.91 Å
O ×2 at 0.0333 0.5708 0.6924; neighbours 2 Nb at 1.79–2.17 Å
Volume 411.7 Å³ per formula unit, formation energy -5644 kJ/mol

* * *

# Mixtures of solids and their lowest-energy products at 0 K

ZrS2 + 5 Pt -> 2 PtS + ZrPt3   -0.64 ± 0.3 eV
5 Y2Te3 + 10 Sm -> 10 SmTe + Y8Te3 + 2 YTe   -11.62 ± 1.3 eV
2 RuCl3 + 3 Fe -> 2 Ru + 3 FeCl2   -5.41 ± 0.2 eV
NiS + Bi2S3: no products of lower energy found
CuBr2 + HgBr2: no products of lower energy found
PtF4 + 2 Pd -> Pt + 2 PdF2   -1.21 ± 0.14 eV

* * *

ZrS2 + 2 Ba → Zr + 2 BaS   -442 ± 16 kJ/mol
YbF3 + CdF2: no products of lower energy found

* * *

# Reactions of solids, 0 K

ZrS2 + Tb2S3 = Tb2ZrS5   -7 ± 4 kcal/mol
SiF4 + 3 RbF = Rb3SiF7   -55 ± 1.8 kcal/mol
SiS2 + 4 HgS = Hg4SiS6   -1 ± 6 kcal/mol
3 BiF3 + 2 RbF = Rb2Bi3F11   -2 ± 3 kcal/mol

* * *

# Median bond lengths in relaxed crystals

bond  neighbours  average length, median (Å)  average length, middle 80% (Å)  crystals  example
Zr–S  4           2.64                        2.43–2.98                       5         Zr5S8
Zr–S  6           2.56                        2.53–2.61                       65        Ba4Zr3S10
Zr–S  7           2.61                        2.60–2.64                       16        Pr2ZrS5
Zr–S  8           2.65                        2.63–2.72                       6         ZrS3

* * *

# Mixtures of solids and their lowest-energy products at 0 K

ZrS2 + Tb2S3 → Tb2ZrS5
Formation energies (kcal/mol): ZrS2 -121; Tb2S3 -276; Tb2ZrS5 -404.
ΔE = 1×(-404) − 1×(-121) − 1×(-276) = -7 ± 4 kcal/mol

Y2Se3 + Pr2Se3: no products of lower energy found

3 FeF2 + 2 Al → 3 Fe + 2 AlF3
Formation energies (kcal/mol): FeF2 -170.7; Al 0.0; Fe 0.0; AlF3 -362.1.
ΔE = 3×(0.0) + 2×(-362.1) − 3×(-170.7) − 2×(0.0) ≈ -212 ± 5 kcal/mol

CaCl2 + Gd: no products of lower energy found

CuO + OsO2: no products of lower energy found

ThI4 + SrI2: no products of lower energy found

* * *

# Median bond lengths in relaxed crystals

{"bond": "Zr(IV)–S", "neighbours": "6", "average length, median (Å)": "2.54", "average length, middle 80% (Å)": "2.52–2.57", "crystals": "14", "example": "SrZrS3"}
{"bond": "Zr(IV)–S", "neighbours": "7", "average length, median (Å)": "2.61", "average length, middle 80% (Å)": "2.60–2.64", "crystals": "4", "example": "Nd2ZrS5"}

* * *

# Zr sulfides (±0.03 eV per atom of the compound)

compound,S per Zr,formation energy per Zr (eV),formation energy per S (eV)
Zr9S2,0.22,-0.85,-3.83
Zr2S,0.50,-1.91,-3.82
ZrS,1.00,-3.35,-3.35
Zr3S4,1.33,-4.25,-3.19
ZrS2,2.00,-5.23,-2.61
ZrS3,3.00,-5.69,-1.90

Zr2S + S -> 2 ZrS: -2.89 ± 0.14 eV, or -2.89 per S
3 ZrS + S → Zr3S4: -2.68 ± 0.2 eV, or -2.68 per S
Zr3S4 + 2 S -> 3 ZrS2: -2.93 ± 0.3 eV, or -1.47 per S
ZrS2 + S → ZrS3: -0.46 ± 0.14 eV, or -0.46 per S